Relaxed crystal structures (computed, machine-learned potential, ±0.07 eV/atom)

### KMoP2O7
Space group P2_1/c (No. 14), 44 atoms in the conventional cell
Cell: a = 7.331 Å, b = 10.362 Å, c = 8.343 Å, β = 106.95 °
K ×4 at 0.1740 0.1758 0.5576
Mo ×4 at 0.2330 0.5996 0.7610
P ×4 at 0.4463 0.8592 0.6961
P ×4 at 0.1335 0.5999 0.3268
O ×4 at 0.4609 0.7160 0.7390
O ×4 at 0.6452 0.9147 0.7368
O ×4 at 0.0742 0.7687 0.7466
O ×4 at 0.6523 0.0728 0.1763
O ×4 at 0.6801 0.3933 0.9761
O ×4 at 0.8687 0.0961 0.9955
O ×4 at 0.0117 0.4963 0.2175
Volume 151.6 Å³ per formula unit, formation energy -2.391 eV/atom

### VSe
Space group P6_3/mmc (No. 194), 4 atoms in the conventional cell
Cell: a = 3.751 Å, c = 5.975 Å
V ×2 at 0.0000 0.0000 0.5000
Se ×2 at 0.6667 0.3333 0.7500
Volume 36.4 Å³ per formula unit, formation energy -0.817 eV/atom
Same arrangement of atoms: FeSe, LiI, CoS, CrSe

### CdV2O6
Space group C2/m (No. 12), 18 atoms in the conventional cell
Cell: a = 9.319 Å, b = 3.557 Å, c = 6.923 Å, β = 112.22 °
V ×4 at 0.6871 0.5000 0.1393
Cd ×2 at 0.0000 0.0000 0.5000
O ×4 at 0.5279 0.5000 0.1968
O ×4 at 0.8334 0.5000 0.3730
O ×4 at 0.8053 0.5000 0.9374
Volume 106.2 Å³ per formula unit, formation energy -2.185 eV/atom

### CePu3
Space group P6_3/mmc (No. 194), 8 atoms in the conventional cell
Cell: a = 6.805 Å, c = 5.515 Å
Ce ×2 at 0.3333 0.6667 0.7500
Pu ×6 at 0.1630 0.3260 0.2500
Volume 110.6 Å³ per formula unit, formation energy 0.042 eV/atom
Same arrangement of atoms: ZrMn3, WRe3

### Na4ZnAlP3O12
Space group R3c (No. 161), 126 atoms in the conventional cell
Cell: a = 8.773 Å, c = 20.839 Å
Na ×18 at 0.6405 0.0085 0.2479
Na ×6 at 0.3333 0.6667 0.1632
Al ×6 at 0.3333 0.6667 0.3130
Zn ×6 at 0.3333 0.6667 0.0169
P ×18 at 0.2894 0.9892 0.2507
O ×18 at 0.5379 0.6689 0.9784
O ×18 at 0.1315 0.6385 0.3585
O ×18 at 0.3437 0.4838 0.0821
O ×18 at 0.3049 0.8206 0.2514
Volume 231.5 Å³ per formula unit, formation energy -2.615 eV/atom
Same arrangement of atoms: Na4MgGaP3O12, Na4MgAlP3O12, Na4MgFeP3O12, Na4AlTaSi3O12

### Li2ZnSi
Space group P6_3/mmc (No. 194), 8 atoms in the conventional cell
Cell: a = 4.152 Å, c = 8.684 Å
Li ×4 at 0.6667 0.3333 0.4108
Zn ×2 at 0.6667 0.3333 0.7500
Si ×2 at 0.0000 0.0000 0.7500
Volume 64.8 Å³ per formula unit, formation energy -0.153 eV/atom
Same arrangement of atoms: Na2MgSn, Na2MgPb, Mg2PtSi